Relaxed crystal structures (computed, machine-learned potential, ±5 kJ/mol per atom)

### CsGeO3
Space group Cmm2 (No. 35), 10 atoms in the conventional cell
Cell: a = 4.564 Å, b = 5.291 Å, c = 6.688 Å
Cs ×2 at 0.0000 0.0000 0.0860
Ge ×2 at 0.5000 0.0000 0.5966
O ×2 at 0.5000 0.0000 0.8478
O ×4 at 0.2500 0.7500 0.4849
Volume 80.8 Å³ per formula unit, formation energy -702 kJ/mol

### Na6GaAs3
Space group P-1 (No. 2), 40 atoms in the conventional cell
Cell: a = 8.083 Å, b = 8.151 Å, c = 17.081 Å, α = 94.33 °, β = 95.01 °, γ = 119.64 °
Na ×2 at 0.0216 0.8260 0.5664
Na ×2 at 0.1665 0.9757 0.9330
Na ×2 at 0.0997 0.5783 0.6963
Na ×2 at 0.0464 0.2297 0.8028
Na ×2 at 0.2286 0.7287 0.0585
Na ×2 at 0.2135 0.4275 0.1984
Na ×2 at 0.4468 0.9679 0.8060
Na ×2 at 0.2423 0.3714 0.0015
Na ×2 at 0.3132 0.5187 0.5594
Na ×2 at 0.2872 0.1546 0.3018
Na ×2 at 0.6294 0.8728 0.5010
Na ×2 at 0.6352 0.7561 0.3044
Ga ×2 at 0.2905 0.7918 0.3750
Ga ×2 at 0.4528 0.6241 0.8756
As ×2 at 0.0072 0.8185 0.3819
As ×2 at 0.1481 0.6124 0.8802
As ×2 at 0.4098 0.9141 0.6302
As ×2 at 0.3052 0.5029 0.3822
As ×2 at 0.2355 0.0898 0.1178
As ×2 at 0.5540 0.6782 0.1282
Volume 241.3 Å³ per formula unit, formation energy -531 kJ/mol


Relaxed crystal structures (±0.05 eV per atom)

Sr8MgMn6O20
Space group C2/m (No. 12), 70 atoms in the conventional cell
Cell: a = 12.216 Å, b = 5.451 Å, c = 13.602 Å, β = 90.26 °
Sr ×4; neighbours 10 O at 2.48–3.32 Å
Sr ×4; neighbours 10 O at 2.49–3.26 Å
Sr ×4; neighbours 10 O at 2.38–3.16 Å
Sr ×4; neighbours 8 O at 2.33–3.13 Å
Mg ×2; neighbours 4 O at 1.95 Å
Mn ×4; neighbours 6 O at 1.77–2.13 Å, 1 Mn at 2.56 Å
Mn ×4; neighbours 6 O at 1.81–2.17 Å, 1 Mn at 2.66 Å
Mn ×2; neighbours 6 O at 1.88 Å, 2 Mn at 2.56 Å
Mn ×2; neighbours 6 O at 1.90–1.96 Å, 2 Mn at 2.66 Å
O ×8; neighbours 2 Mn at 1.84–1.97 Å, 4 Sr at 2.47–3.10 Å
O ×8; neighbours 2 Mn at 1.89–1.99 Å, 4 Sr at 2.50–2.82 Å
O ×8; neighbours 2 Mn at 1.90–2.17 Å, 1 Mg at 1.95 Å, 3 Sr at 2.57–3.13 Å
O ×4; neighbours 1 Mn at 1.77 Å, 4 Sr at 2.38–3.32 Å
O ×4; neighbours 2 Mn at 1.96–2.01 Å, 4 Sr at 2.48–3.16 Å
O ×4; neighbours 2 Mn at 1.88–2.13 Å, 4 Sr at 2.33–2.73 Å
O ×4; neighbours 1 Mn at 1.81 Å, 4 Sr at 2.33–3.26 Å
Volume 452.9 Å³ per formula unit, formation energy -89.42 eV per formula unit

---

Ta22O21
Space group Cm (No. 8), 86 atoms in the conventional cell
Cell: a = 103.301 Å, b = 2.936 Å, c = 3.827 Å, β = 91.14 °
Ta ×2; neighbours 3 O at 2.09 Å
Ta ×2; neighbours 1 O at 1.95 Å, 4 Ta at 2.90 Å
Ta ×2; neighbours 2 O at 2.11 Å, 4 Ta at 2.90 Å
Ta ×2; neighbours 3 O at 1.90–2.11 Å
Ta ×2; neighbours 4 O at 2.02–2.15 Å
Ta ×2; neighbours 4 O at 2.12–2.14 Å, 4 Ta at 2.88 Å
Ta ×2; neighbours 4 O at 2.12–2.14 Å, 4 Ta at 2.88 Å
Ta ×2; neighbours 4 O at 2.12–2.15 Å, 4 Ta at 2.86–2.89 Å
Ta ×2; neighbours 3 O at 1.92–2.09 Å, 2 Ta at 2.87 Å
Ta ×2; neighbours 3 O at 1.92–2.10 Å, 2 Ta at 2.86 Å
Ta ×2; neighbours 4 O at 2.09–2.27 Å, 4 Ta at 2.86 Å
Ta ×2; neighbours 4 O at 2.11–2.14 Å, 4 Ta at 2.87–2.90 Å
Ta ×2; neighbours 5 O at 2.05–2.25 Å
Ta ×2; neighbours 4 O at 2.05–2.23 Å
Ta ×2; neighbours 4 O at 2.10–2.80 Å
Ta ×2; neighbours 8 O at 2.09–2.77 Å
Ta ×2; neighbours 4 O at 2.12–2.14 Å, 4 Ta at 2.88 Å
Ta ×2; neighbours 4 O at 2.10–2.14 Å, 2 Ta at 2.88 Å
Ta ×2; neighbours 4 O at 2.09–2.27 Å, 4 Ta at 2.86 Å
Ta ×2; neighbours 4 O at 2.12–2.15 Å, 4 Ta at 2.87 Å
Ta ×2; neighbours 4 O at 2.11–2.14 Å, 4 Ta at 2.88–2.90 Å
Ta ×2; neighbours 4 O at 2.11–2.14 Å, 2 Ta at 2.87 Å
O ×2; neighbours 3 Ta at 1.95–2.09 Å
O ×2; neighbours 6 Ta at 2.09–2.77 Å
O ×2; neighbours 6 Ta at 2.10–2.80 Å
O ×2; neighbours 4 Ta at 2.02–2.11 Å
O ×2; neighbours 4 Ta at 2.10–2.15 Å
O ×2; neighbours 4 Ta at 2.12–2.14 Å
O ×2; neighbours 4 Ta at 2.12–2.14 Å
O ×2; neighbours 4 Ta at 2.12–2.14 Å
O ×2; neighbours 4 Ta at 2.12–2.14 Å
O ×2; neighbours 4 Ta at 2.09–2.15 Å
O ×2; neighbours 4 Ta at 1.92–2.27 Å
O ×2; neighbours 4 Ta at 1.92–2.27 Å
O ×2; neighbours 4 Ta at 2.09–2.15 Å
O ×2; neighbours 4 Ta at 2.12–2.14 Å
O ×2; neighbours 4 Ta at 2.11–2.14 Å
O ×2; neighbours 4 Ta at 2.11–2.14 Å
O ×2; neighbours 4 Ta at 2.05–2.11 Å
O ×2; neighbours 4 Ta at 2.11–2.14 Å
O ×2; neighbours 4 Ta at 2.05–2.14 Å
O ×2; neighbours 3 Ta at 1.90–2.11 Å
O ×2; neighbours 2 Ta at 1.92 Å
Volume 580.3 Å³ per formula unit, formation energy -70.14 eV per formula unit

---

BaBClF4
Space group Pmn2_1 (No. 31), 14 atoms in the conventional cell
Cell: a = 5.190 Å, b = 9.307 Å, c = 4.645 Å
Ba ×2; neighbours 7 F at 2.68–3.02 Å, 4 Cl at 3.09–3.13 Å
B ×2; neighbours 4 F at 1.38–1.41 Å
Cl ×2; neighbours 4 Ba at 3.09–3.13 Å
F ×2; neighbours 1 B at 1.39 Å, 2 Ba at 3.02 Å
F ×4; neighbours 1 B at 1.41 Å, 2 Ba at 2.81–2.94 Å
F ×2; neighbours 1 B at 1.38 Å, 1 Ba at 2.68 Å
Volume 112.2 Å³ per formula unit, formation energy -23.96 eV per formula unit

---

CuNi3Sn2S8
Space group Imm2 (No. 44), 28 atoms in the conventional cell
Cell: a = 7.020 Å, b = 7.159 Å, c = 9.917 Å
Cu ×2; neighbours 4 S at 2.26–2.30 Å
Ni ×2; neighbours 4 S at 2.24–2.27 Å
Ni ×4; neighbours 6 S at 2.34–2.40 Å
Sn ×4; neighbours 6 S at 2.49–2.54 Å
S ×4; neighbours 2 Ni at 2.27–2.34 Å, 2 Sn at 2.54 Å
S ×4; neighbours 3 Ni at 2.24–2.40 Å, 1 Sn at 2.52 Å
S ×4; neighbours 1 Cu at 2.30 Å, 1 Ni at 2.34 Å, 2 Sn at 2.52 Å
S ×4; neighbours 1 Cu at 2.26 Å, 2 Ni at 2.38 Å, 1 Sn at 2.49 Å
Volume 249.2 Å³ per formula unit, formation energy -6.46 eV per formula unit

---

NdAuSn
Space group P6_3mc (No. 186), 6 atoms in the conventional cell
Cell: a = 4.675 Å, c = 7.539 Å
Nd ×2; neighbours 6 Au at 3.06–3.56 Å, 6 Sn at 3.17–3.42 Å, 8 Nd at 3.77–4.68 Å
Sn ×2; neighbours 4 Au at 2.78–3.12 Å, 6 Nd at 3.17–3.42 Å
Au ×2; neighbours 4 Sn at 2.78–3.12 Å, 6 Nd at 3.06–3.56 Å
Volume 71.3 Å³ per formula unit, formation energy -2.84 eV per formula unit
Same arrangement of atoms: PrAgSn, NdZnIn, LuAuGe, TmZnAl

---

CuH6SO7
Space group Cc (No. 9), 60 atoms in the conventional cell
Cell: a = 5.530 Å, b = 12.918 Å, c = 7.354 Å, β = 95.93 °
Cu ×4; neighbours 6 O at 1.95–2.45 Å
H ×4; neighbours 1 O at 0.98 Å
H ×4; neighbours 1 O at 0.97 Å
H ×4; neighbours 1 O at 0.98 Å
H ×4; neighbours 1 O at 0.99 Å
H ×4; neighbours 1 O at 0.98 Å
H ×4; neighbours 1 O at 0.98 Å
S ×4; neighbours 4 O at 1.47–1.49 Å
O ×4; neighbours 1 S at 1.49 Å, 1 Cu at 1.96 Å
O ×4; neighbours 1 S at 1.47 Å, 1 Cu at 2.45 Å
O ×4; neighbours 1 S at 1.47 Å
O ×4; neighbours 1 S at 1.47 Å, 1 Cu at 2.36 Å
O ×4; neighbours 2 H at 0.97 Å, 1 Cu at 1.98 Å
O ×4; neighbours 2 H at 0.98 Å, 1 Cu at 1.96 Å
O ×4; neighbours 2 H at 0.98 Å, 1 Cu at 1.95 Å
Volume 130.6 Å³ per formula unit, formation energy -18.52 eV per formula unit

---

MgMnO2
Space group R3m (No. 160), 12 atoms in the conventional cell
Cell: a = 2.991 Å, c = 15.862 Å
Mg ×3; neighbours 6 O at 2.13–2.18 Å
Mn ×3; neighbours 6 O at 2.19 Å
O ×3; neighbours 3 Mg at 2.13 Å, 3 Mn at 2.19 Å
O ×3; neighbours 3 Mg at 2.18 Å, 3 Mn at 2.20 Å
Volume 41.0 Å³ per formula unit, formation energy -9.49 eV per formula unit
Same arrangement of atoms: MgTiS2

---

Cu4USe2O14
Space group Pmn2_1 (No. 31), 42 atoms in the conventional cell
Cell: a = 5.786 Å, b = 5.215 Å, c = 18.996 Å
U ×2; neighbours 6 O at 1.78–2.27 Å
Cu ×2; neighbours 6 O at 1.86–2.31 Å
Cu ×2; neighbours 6 O at 1.89–2.17 Å
Cu ×4; neighbours 6 O at 1.80–2.40 Å
Se ×2; neighbours 3 O at 1.67 Å
Se ×2; neighbours 3 O at 1.67–1.70 Å
O ×2; neighbours 1 U at 1.78 Å
O ×2; neighbours 1 U at 1.78 Å
O ×2; neighbours 1 Se at 1.68 Å, 3 Cu at 2.30 Å
O ×2; neighbours 1 Se at 1.70 Å, 3 Cu at 2.08–2.40 Å
O ×4; neighbours 1 Se at 1.67 Å, 1 U at 2.26 Å
O ×4; neighbours 1 Se at 1.67 Å, 1 U at 2.27 Å
O ×2; neighbours 3 Cu at 1.82–2.17 Å
O ×2; neighbours 3 Cu at 1.80–2.31 Å
O ×4; neighbours 3 Cu at 1.85–1.90 Å
O ×4; neighbours 3 Cu at 1.86–1.89 Å
Volume 286.6 Å³ per formula unit, formation energy -20.43 eV per formula unit